# Crystal structures (calculated, from a machine-learned potential, ±0.07 eV/atom)

### AcAgHg2
Space group Fm-3m (No. 225), 16 atoms in the conventional cell
Cell: a = 7.379 Å
Ac ×4 at 0.0000 0.0000 0.0000; neighbours 8 Hg at 3.20 Å, 6 Ag at 3.69 Å, 12 Ac at 5.22 Å
Ag ×4 at 0.0000 0.0000 0.5000; neighbours 8 Hg at 3.20 Å, 6 Ac at 3.69 Å
Hg ×8 at 0.7500 0.7500 0.7500; neighbours 4 Ac at 3.20 Å, 4 Ag at 3.20 Å
Volume 100.5 Å³ per formula unit, formation energy -0.397 eV/atom

### Fe8H10O17
Space group P1 (No. 1), 70 atoms in the conventional cell
Cell: a = 6.027 Å, b = 9.497 Å, c = 10.935 Å, α = 85.23 °, β = 89.95 °, γ = 89.41 °
Fe: neighbours 6 O at 1.82–2.41 Å
H: neighbours 1 O at 0.96–1.01 Å
O: neighbours 0 to 2 H at 0.96–1.01 Å, 1 to 4 Fe at 1.82–2.41 Å
Volume 311.9 Å³ per formula unit, formation energy -1.382 eV/atom

### Cu3Fe2Se6O18
Space group P2_1/c (No. 14), 58 atoms in the conventional cell
Cell: a = 12.392 Å, b = 8.166 Å, c = 7.581 Å, β = 96.12 °
Fe ×4 at 0.1755 0.0064 0.8675; neighbours 6 O at 1.95–2.11 Å
Cu ×4 at 0.3807 0.6241 0.6311; neighbours 5 O at 1.94–2.23 Å
Cu ×2 at 0.5000 0.0000 0.5000; neighbours 6 O at 1.94–2.38 Å
Se ×4 at 0.6046 0.8129 0.1852; neighbours 3 O at 1.68–1.74 Å
Se ×4 at 0.0439 0.1974 0.1431; neighbours 3 O at 1.70–1.71 Å
Se ×4 at 0.2162 0.9043 0.4456; neighbours 3 O at 1.68–1.74 Å
O ×4 at 0.5016 0.2341 0.4580; neighbours 1 Se at 1.74 Å, 2 Cu at 1.94–2.03 Å
O ×4 at 0.3269 0.0934 0.9656; neighbours 1 Se at 1.68 Å, 1 Fe at 2.07 Å, 1 Cu at 2.23 Å
O ×4 at 0.1322 0.2639 0.3142; neighbours 1 Se at 1.70 Å, 1 Fe at 1.98 Å
O ×4 at 0.5182 0.9647 0.2449; neighbours 1 Se at 1.73 Å, 2 Cu at 1.96–1.99 Å
O ×4 at 0.6762 0.4676 0.1551; neighbours 1 Se at 1.69 Å, 2 Cu at 1.98–2.38 Å
O ×4 at 0.1109 0.4745 0.5910; neighbours 1 Se at 1.70 Å, 1 Fe at 1.96 Å
O ×4 at 0.2514 0.7015 0.4898; neighbours 1 Se at 1.74 Å, 1 Cu at 1.94 Å, 1 Fe at 2.11 Å
O ×4 at 0.7475 0.4877 0.8541; neighbours 1 Se at 1.68 Å, 1 Fe at 2.02 Å
O ×4 at 0.9459 0.1124 0.2572; neighbours 1 Se at 1.71 Å, 1 Fe at 1.95 Å
Volume 381.4 Å³ per formula unit, formation energy -1.053 eV/atom